Crystal structure (computed, from a machine-learned potential, ±3 kJ/mol per atom)

Cr4P6O21
Space group P2_1/c (No. 14), 124 atoms in the conventional cell
Cell: a = 7.330 Å, b = 9.460 Å, c = 21.016 Å, β = 90.31 °
Cr ×4 at 0.0536 0.2418 0.0097
Cr ×4 at 0.5609 0.7580 0.0008
Cr ×4 at 0.5651 0.2177 0.2518
Cr ×4 at 0.0496 0.7835 0.7390
P ×4 at 0.7361 0.6583 0.3576
P ×4 at 0.7491 0.0302 0.0605
P ×4 at 0.7513 0.5586 0.6990
P ×4 at 0.7448 0.4966 0.1882
P ×4 at 0.7522 0.4674 0.0478
P ×4 at 0.7381 0.3289 0.3913
O ×4 at 0.7613 0.6045 0.5200
O ×4 at 0.7620 0.0840 0.2332
O ×4 at 0.5857 0.5737 0.2147
O ×4 at 0.0765 0.4255 0.8116
O ×4 at 0.7489 0.2463 0.3276
O ×4 at 0.6105 0.3920 0.0097
O ×4 at 0.0609 0.5963 0.9540
O ×4 at 0.7098 0.5241 0.6285
O ×4 at 0.7633 0.3477 0.2177
O ×4 at 0.5522 0.2999 0.4190
O ×4 at 0.1026 0.7051 0.5660
O ×4 at 0.7602 0.6270 0.0308
O ×4 at 0.1060 0.1912 0.1854
O ×4 at 0.5502 0.8106 0.8297
O ×4 at 0.6814 0.4631 0.1179
O ×4 at 0.0663 0.3726 0.2982
O ×4 at 0.5918 0.6380 0.7223
O ×4 at 0.5821 0.1102 0.0429
O ×4 at 0.0739 0.8918 0.9393
O ×4 at 0.7462 0.4933 0.3740
O ×4 at 0.7478 0.7414 0.4215
Volume 364.3 Å³ per formula unit, formation energy -7333 kJ/mol


Crystal structures (±1.2 kcal/mol per atom)

Li9Co5Mn2O16
Space group C2/m (No. 12), 64 atoms in the conventional cell
Cell: a = 9.956 Å, b = 11.255 Å, c = 4.857 Å, β = 109.47 °
Li ×8 at 0.7677 0.6197 0.0047
Li ×4 at 0.7289 0.0000 0.4790
Li ×4 at 0.7500 0.2500 0.5000
Li ×2 at 0.5000 0.0000 0.0000
Mn ×4 at 0.5000 0.6278 0.5000
Co ×4 at 0.5000 0.7509 0.0000
Co ×4 at 0.0000 0.6235 0.5000
Co ×2 at 0.0000 0.0000 0.0000
O ×8 at 0.6101 0.7466 0.7429
O ×8 at 0.1141 0.6344 0.2515
O ×4 at 0.6100 0.5000 0.7413
O ×8 at 0.6086 0.6226 0.2453
O ×4 at 0.6133 0.0000 0.7235
Volume 256.5 Å³ per formula unit, formation energy −1389 kcal/mol

---

Cs2ScAuF6
Space group Fm-3m (No. 225), 40 atoms in the conventional cell
Cell: a = 8.989 Å
Cs ×8 at 0.2500 0.2500 0.2500
Sc ×4 at 0.0000 0.5000 0.0000
Au ×4 at 0.0000 0.5000 0.5000
F ×24 at 0.7237 0.0000 0.0000
Volume 181.6 Å³ per formula unit, formation energy −689 kcal/mol

---

K3Pm
Space group P6_3/mmc (No. 194), 8 atoms in the conventional cell
Cell: a = 9.010 Å, c = 7.394 Å
K ×6 at 0.3377 0.1689 0.7500
Pm ×2 at 0.6667 0.3333 0.2500
Volume 259.8 Å³ per formula unit, formation energy 41 kcal/mol
Same arrangement of atoms: Ac3Dy, Ho3Lu, Re3Co, ReOs3